Crystal structure (computed, from a machine-learned potential, ±3 kJ/mol per atom)

NaBiCPO7
Space group P2_1 (No. 4), 22 atoms in the conventional cell
Cell: a = 4.606 Å, b = 6.893 Å, c = 9.587 Å, β = 93.31 °
Na ×2 at 0.1744 0.6664 0.7834
Bi ×2 at 0.7913 0.1836 0.6761
P ×2 at 0.6993 0.6806 0.5615
C ×2 at 0.2495 0.3126 0.9843
O ×2 at 0.5570 0.7151 0.9482
O ×2 at 0.2267 0.3280 0.8538
O ×2 at 0.0729 0.3965 0.0636
O ×2 at 0.8174 0.8577 0.6385
O ×2 at 0.8030 0.5050 0.6467
O ×2 at 0.2115 0.1723 0.5925
O ×2 at 0.3630 0.6841 0.5431
Volume 151.9 Å³ per formula unit, formation energy -1877 kJ/mol


Crystal structures (±0.03 eV per atom)

### Na5Bi2C4PO16
Space group P1 (No. 1), 112 atoms in the conventional cell
Cell: a = 9.795 Å, b = 10.228 Å, c = 17.077 Å, α = 72.76 °, β = 89.47 °, γ = 61.91 °
Na: neighbours 5 to 7 O at 2.14–3.04 Å
Bi: neighbours 6 to 8 O at 2.15–2.90 Å
P: neighbours 4 O at 1.52–1.56 Å
C: neighbours 3 O at 1.23–1.33 Å
O: neighbours 0 to 1 C at 1.23–1.33 Å, 0 to 2 Bi at 2.15–2.90 Å, 0 to 4 Na at 2.14–3.04 Å, 0 to 1 P at 1.52–1.56 Å
Volume 356.0 Å³ per formula unit, formation energy -50.56 eV per formula unit

### Na4Bi2C4SO16
Space group P1 (No. 1), 54 atoms in the conventional cell
Cell: a = 9.518 Å, b = 9.742 Å, c = 9.978 Å, α = 62.33 °, β = 64.23 °, γ = 62.81 °
Na ×1 at 0.2161 0.9556 0.8755
Na ×1 at 0.9664 0.8948 0.1953
Na ×1 at 0.1463 0.9894 0.5039
Na ×1 at 0.1049 0.5621 0.7948
Na ×1 at 0.9104 0.2503 0.9408
Na ×1 at 0.9695 0.4813 0.1708
Na ×1 at 0.5489 0.0371 0.8413
Na ×1 at 0.5742 0.0921 0.0996
Bi ×1 at 0.9808 0.5226 0.5218
Bi ×1 at 0.5126 0.5370 0.0017
Bi ×1 at 0.5019 0.4693 0.4914
Bi ×1 at 0.5494 0.9810 0.5018
C ×1 at 0.7553 0.7158 0.7201
C ×1 at 0.2725 0.6664 0.2373
C ×1 at 0.2399 0.2655 0.6709
C ×1 at 0.6943 0.2283 0.2724
C ×1 at 0.7097 0.7089 0.3265
C ×1 at 0.3493 0.7057 0.7041
C ×1 at 0.6732 0.3512 0.7363
C ×1 at 0.2994 0.3012 0.2932
S ×1 at 0.9037 0.8816 0.9007
S ×1 at 0.1717 0.1613 0.1003
O ×1 at 0.8034 0.7801 0.5662
O ×1 at 0.2695 0.7148 0.0925
O ×1 at 0.6145 0.7885 0.7961
O ×1 at 0.1468 0.7112 0.3426
O ×1 at 0.8494 0.5757 0.7833
O ×1 at 0.7279 0.9012 0.9821
O ×1 at 0.9329 0.9394 0.7291
O ×1 at 0.4126 0.5665 0.2635
O ×1 at 0.1010 0.2519 0.7006
O ×1 at 0.7371 0.3419 0.1558
O ×1 at 0.9512 0.9774 0.9445
O ×1 at 0.0024 0.7081 0.9535
O ×1 at 0.3118 0.6766 0.6123
O ×1 at 0.5859 0.8293 0.3655
O ×1 at 0.7160 0.0912 0.2604
O ×1 at 0.2487 0.4145 0.6024
O ×1 at 0.6869 0.6088 0.2960
O ×1 at 0.3365 0.8526 0.6757
O ×1 at 0.6205 0.2356 0.4152
O ×1 at 0.3632 0.1433 0.7032
O ×1 at 0.1241 0.3324 0.9952
O ×1 at 0.1092 0.0685 0.0687
O ×1 at 0.8568 0.6894 0.3160
O ×1 at 0.3940 0.5867 0.8230
O ×1 at 0.5940 0.2876 0.7170
O ×1 at 0.3513 0.0894 0.0671
O ×1 at 0.0939 0.1585 0.2646
O ×1 at 0.1601 0.4106 0.3138
O ×1 at 0.7392 0.4552 0.6112
O ×1 at 0.4147 0.3287 0.1620
O ×1 at 0.6816 0.3172 0.8725
O ×1 at 0.3290 0.1587 0.3984
Volume 349.6 Å³ per formula unit, formation energy -45.61 eV per formula unit

### Na4Bi2C4SO16
Space group F222 (No. 22), 216 atoms in the conventional cell
Cell: a = 14.243 Å, b = 14.345 Å, c = 14.569 Å
Na ×8 at 0.5000 0.7037 0.5000
Na ×8 at 0.0000 0.0000 0.2942
Na ×8 at 0.7036 0.0000 0.0000
Na ×8 at 0.4439 0.7500 0.2500
Bi ×16 at 0.1319 0.1293 0.1242
C ×16 at 0.0877 0.9067 0.0904
C ×16 at 0.1354 0.1526 0.3481
S ×4 at 0.2500 0.7500 0.2500
S ×4 at 0.5000 0.0000 0.0000
O ×16 at 0.0223 0.9014 0.1526
O ×16 at 0.0727 0.2187 0.3507
O ×16 at 0.0912 0.8449 0.0275
O ×16 at 0.1334 0.0941 0.2812
O ×16 at 0.1470 0.9734 0.0925
O ×16 at 0.1886 0.6909 0.1919
O ×16 at 0.1967 0.1468 0.4109
O ×16 at 0.4406 0.9407 0.0590
Volume 372.1 Å³ per formula unit, formation energy -43.80 eV per formula unit